TCr2Al20 in Fd-3m (No. 227): T = Pr, Sm, Gd and Er (calculated, ±0.05 eV per atom)

- PrCr2Al20: a 14.405 Å, volume per formula unit 373.7 Å³, T–Al distance 3.12 Å, formation energy from the elements -3.87 eV per formula unit
- SmCr2Al20: a 14.383 Å, volume per formula unit 371.9 Å³, T–Al distance 3.11 Å, formation energy from the elements -3.75 eV per formula unit
- GdCr2Al20: a 14.379 Å, volume per formula unit 371.6 Å³, T–Al distance 3.11 Å, formation energy from the elements -3.53 eV per formula unit
- ErCr2Al20: a 14.350 Å, volume per formula unit 369.4 Å³, T–Al distance 3.11 Å, formation energy from the elements -3.46 eV per formula unit


XCu2Ge2 in I4/mmm (No. 139): X = La, Ce, Pr, Nd, Sm, Eu, Gd and Tb

LaCu2Ge2: a 4.191 Å; c 10.152 Å; volume per formula unit 89.2 Å³; energy of formation -3.17 eV per formula unit. CeCu2Ge2: a 4.135 Å; c 10.132 Å; volume per formula unit 86.6 Å³; energy of formation -3.21 eV per formula unit. PrCu2Ge2: a 4.121 Å; c 10.171 Å; volume per formula unit 86.4 Å³; energy of formation -3.21 eV per formula unit. NdCu2Ge2: a 4.103 Å; c 10.179 Å; volume per formula unit 85.7 Å³; energy of formation -3.18 eV per formula unit. SmCu2Ge2: a 4.073 Å; c 10.196 Å; volume per formula unit 84.6 Å³; energy of formation -3.10 eV per formula unit. EuCu2Ge2: a 4.169 Å; c 10.145 Å; volume per formula unit 88.2 Å³; energy of formation -2.36 eV per formula unit. GdCu2Ge2: a 4.045 Å; c 10.215 Å; volume per formula unit 83.6 Å³; energy of formation -3.00 eV per formula unit. TbCu2Ge2: a 4.024 Å; c 10.228 Å; volume per formula unit 82.8 Å³; energy of formation -2.98 eV per formula unit.


XCu3GaSe4 in P-43m (No. 215): X = Mg, Ca and Sr (±0.03 eV/atom)

compound,a (Å),X–Se distance (Å),formation energy from the elements (eV/atom)
MgCu3GaSe4,5.743,2.55,-0.481
CaCu3GaSe4,5.938,2.76,-0.651
SrCu3GaSe4,6.046,2.87,-0.675


XCu4Al8 in I4/mmm (No. 139): X = Ce, Pr, Nd, Sm, Eu, Gd, Tb, Dy, Ho, Er, Tm, Yb and Lu (±0.05 eV/atom)

| compound | a (Å) | c (Å) | volume per formula unit (Å³) | X–Al distance (Å) | formation energy (eV/atom) |
| --- | --- | --- | --- | --- | --- |
| CeCu4Al8 | 8.831 | 5.140 | 200.4 | 3.08 | -0.332 |
| PrCu4Al8 | 8.818 | 5.146 | 200.1 | 3.07 | -0.333 |
| NdCu4Al8 | 8.805 | 5.141 | 199.3 | 3.06 | -0.332 |
| SmCu4Al8 | 8.784 | 5.133 | 198.0 | 3.05 | -0.330 |
| EuCu4Al8 | 8.824 | 5.140 | 200.1 | 3.07 | -0.292 |
| GdCu4Al8 | 8.768 | 5.130 | 197.2 | 3.05 | -0.321 |
| TbCu4Al8 | 8.756 | 5.122 | 196.3 | 3.04 | -0.322 |
| DyCu4Al8 | 8.753 | 5.116 | 196.0 | 3.04 | -0.319 |
| HoCu4Al8 | 8.748 | 5.109 | 195.5 | 3.03 | -0.316 |
| ErCu4Al8 | 8.739 | 5.109 | 195.1 | 3.03 | -0.311 |
| TmCu4Al8 | 8.737 | 5.106 | 194.9 | 3.03 | -0.306 |
| YbCu4Al8 | 8.766 | 5.113 | 196.4 | 3.04 | -0.288 |
| LuCu4Al8 | 8.730 | 5.098 | 194.3 | 3.03 | -0.290 |